Reaction energies between solids at 0 K (calculated, from a machine-learned potential)

2 SrO + HfCl4 → 2 SrCl2 + HfO2   -6.30 ± 0.15 eV
Ga2Te3 + 2 LuCl3 → 2 GaCl3 + Lu2Te3   3.09 ± 0.4 eV
2 Al2Te3 + 3 HfO2 → 2 Al2O3 + 3 HfTe2   -3.29 ± 0.6 eV
2 NaCl + SrBr2 → 2 NaBr + SrCl2   -0.12 ± 0.05 eV
3 ZnF2 + 2 YI3 → 3 ZnI2 + 2 YF3   -5.59 ± 0.12 eV
3 Na2O + La2Se3 → 3 Na2Se + La2O3   -5.60 ± 0.4 eV
3 LiCl + ScI3 → 3 LiI + ScCl3   -0.37 ± 0.07 eV
3 MgO + 2 AlBr3 → 3 MgBr2 + Al2O3   -4.30 ± 0.2 eV

* * *

2 NdBr3 + Lu2S3 -> Nd2S3 + 2 LuBr3
Formation energies (kcal/mol): NdBr3 -201; Lu2S3 -270; Nd2S3 -279; LuBr3 -184.
ΔE = 1×(-279) + 2×(-184) − 2×(-201) − 1×(-270) = 25 ± 7 kcal/mol

2 NaBr + CaF2 -> 2 NaF + CaBr2
Formation energies (kcal/mol): NaBr -85; CaF2 -295; NaF -138; CaBr2 -161.
ΔE = 2×(-138) + 1×(-161) − 2×(-85) − 1×(-295) = 28 ± 1.2 kcal/mol

2 CaBr2 + ZrO2 -> 2 CaO + ZrBr4
Formation energies (kcal/mol): CaBr2 -161; ZrO2 -263; CaO -152; ZrBr4 -167.
ΔE = 2×(-152) + 1×(-167) − 2×(-161) − 1×(-263) = 114 ± 3 kcal/mol

* * *

3 LiF + GaCl3 = 3 LiCl + GaF3   0.17 ± 0.07 eV
Cs2O + SrI2 = 2 CsI + SrO   -3.96 ± 0.1 eV
4 AlF3 + 3 HfBr4 = 4 AlBr3 + 3 HfF4   3.87 ± 0.2 eV
2 RbCl + BeSe = Rb2Se + BeCl2   2.21 ± 0.18 eV
Rb2Se + SrS = Rb2S + SrSe   0.32 ± 0.15 eV
Al2O3 + 2 GdBr3 = 2 AlBr3 + Gd2O3   4.90 ± 0.2 eV
6 KF + Al2S3 = 3 K2S + 2 AlF3   -0.75 ± 0.4 eV
K2Se + ZnF2 = 2 KF + ZnSe   -1.77 ± 0.18 eV

* * *

2 MgTe + HfCl4 = 2 MgCl2 + HfTe2
Formation energies (kJ/mol): MgTe -208; HfCl4 -1003; MgCl2 -644; HfTe2 -287.
ΔE = 2×(-644) + 1×(-287) − 2×(-208) − 1×(-1003) = -156 ± 30 kJ/mol

La2Te3 + 2 NdI3 = 2 LaI3 + Nd2Te3
Formation energies (kJ/mol): La2Te3 -882.2; NdI3 -593.9; LaI3 -673.3; Nd2Te3 -831.3.
ΔE = 2×(-673.3) + 1×(-831.3) − 1×(-882.2) − 2×(-593.9) ≈ -108 ± 40 kJ/mol

Rb2O + CdBr2 = 2 RbBr + CdO
Formation energies (kJ/mol): Rb2O -324.0; CdBr2 -305.3; RbBr -388.6; CdO -256.8.
ΔE = 2×(-388.6) + 1×(-256.8) − 1×(-324.0) − 1×(-305.3) ≈ -405 ± 10 kJ/mol

Li2S + CaF2 = 2 LiF + CaS
Formation energies (kJ/mol): Li2S -447; CaF2 -1233; LiF -620; CaS -475.
ΔE = 2×(-620) + 1×(-475) − 1×(-447) − 1×(-1233) = -35 ± 13 kJ/mol

Mg3N2 + Sc2S3 = 3 MgS + 2 ScN
Formation energies (kJ/mol): Mg3N2 -438; Sc2S3 -1068; MgS -337; ScN -412.
ΔE = 3×(-337) + 2×(-412) − 1×(-438) − 1×(-1068) = -329 ± 30 kJ/mol

3 NaF + YCl3 = 3 NaCl + YF3
Formation energies (kJ/mol): NaF -576.3; YCl3 -1017.9; NaCl -412.8; YF3 -1734.3.
ΔE = 3×(-412.8) + 1×(-1734.3) − 3×(-576.3) − 1×(-1017.9) ≈ -226 ± 7 kJ/mol

3 CdTe + Lu2S3 = 3 CdS + Lu2Te3
Formation energies (kJ/mol): CdTe -103; Lu2S3 -1128; CdS -155; Lu2Te3 -761.
ΔE = 3×(-155) + 1×(-761) − 3×(-103) − 1×(-1128) = 211 ± 30 kJ/mol

3 Rb2Te + 2 ScBr3 = 6 RbBr + Sc2Te3
Formation energies (kJ/mol): Rb2Te -339.5; ScBr3 -711.1; RbBr -388.6; Sc2Te3 -690.5.
ΔE = 6×(-388.6) + 1×(-690.5) − 3×(-339.5) − 2×(-711.1) ≈ -581 ± 50 kJ/mol

* * *

3 CdSe + 2 LuBr3 → 3 CdBr2 + Lu2Se3   34 ± 40 kJ/mol
2 K2O + HfF4 → 4 KF + HfO2   -753 ± 18 kJ/mol
Cs2Se + 2 AgF → 2 CsF + Ag2Se   -370 ± 20 kJ/mol

* * *

3 MgBr2 + Lu2O3 ⟶ 3 MgO + 2 LuBr3
Formation energies (kJ/mol): MgBr2 −512.0; Lu2O3 −1917.4; MgO −603.7; LuBr3 −768.2.
ΔE = 3×(−603.7) + 2×(−768.2) − 3×(−512.0) − 1×(−1917.4) ≈ 106 ± 20 kJ/mol

LiI + RbF ⟶ LiF + RbI
Formation energies (kJ/mol): LiI −272.1; RbF −557.6; LiF −619.8; RbI −333.5.
ΔE = 1×(−619.8) + 1×(−333.5) − 1×(−272.1) − 1×(−557.6) ≈ −124 ± 3 kJ/mol

Rb2Te + Cs2Se ⟶ Rb2Se + Cs2Te
Formation energies (kJ/mol): Rb2Te −340; Cs2Se −374; Rb2Se −362; Cs2Te −355.
ΔE = 1×(−362) + 1×(−355) − 1×(−340) − 1×(−374) = −3 ± 17 kJ/mol

3 Rb2O + 2 YBr3 ⟶ 6 RbBr + Y2O3
Formation energies (kJ/mol): Rb2O −323.97; YBr3 −834.01; RbBr −388.57; Y2O3 −1923.92.
ΔE = 6×(−388.57) + 1×(−1923.92) − 3×(−323.97) − 2×(−834.01) ≈ −1615 ± 30 kJ/mol

3 CsF + AlI3 ⟶ 3 CsI + AlF3
Formation energies (kJ/mol): CsF −555; AlI3 −303; CsI −348; AlF3 −1515.
ΔE = 3×(−348) + 1×(−1515) − 3×(−555) − 1×(−303) = −591 ± 7 kJ/mol

2 Gd2Te3 + 3 ZrBr4 ⟶ 4 GdBr3 + 3 ZrTe2
Formation energies (kJ/mol): Gd2Te3 −791; ZrBr4 −697; GdBr3 −811; ZrTe2 −297.
ΔE = 4×(−811) + 3×(−297) − 2×(−791) − 3×(−697) = −462 ± 70 kJ/mol

3 KBr + NdF3 ⟶ 3 KF + NdBr3
Formation energies (kJ/mol): KBr −387; NdF3 −1699; KF −568; NdBr3 −842.
ΔE = 3×(−568) + 1×(−842) − 3×(−387) − 1×(−1699) = 314 ± 7 kJ/mol

3 BeCl2 + Nd2Te3 ⟶ 3 BeTe + 2 NdCl3
Formation energies (kJ/mol): BeCl2 −500.8; Nd2Te3 −831.3; BeTe −107.8; NdCl3 −1037.6.
ΔE = 3×(−107.8) + 2×(−1037.6) − 3×(−500.8) − 1×(−831.3) ≈ −65 ± 40 kJ/mol

Al2S3 + 2 ScCl3 ⟶ 2 AlCl3 + Sc2S3
Formation energies (kJ/mol): Al2S3 −638; ScCl3 −951; AlCl3 −711; Sc2S3 −1068.
ΔE = 2×(−711) + 1×(−1068) − 1×(−638) − 2×(−951) = 50 ± 30 kJ/mol

4 K3N + 3 HfO2 ⟶ 6 K2O + Hf3N4
Formation energies (kJ/mol): K3N 186; HfO2 −1122; K2O −350; Hf3N4 −1191.
ΔE = 6×(−350) + 1×(−1191) − 4×(186) − 3×(−1122) = −669 ± 80 kJ/mol